Crystal structure (calculated, machine-learned potential, ±0.05 eV/atom)

Li7Al6
Space group Cm (No. 8), 26 atoms in the conventional cell
Cell: a = 14.119 Å, b = 4.109 Å, c = 9.698 Å, β = 130.67 °
Li ×2; neighbours 6 Al at 2.73–2.99 Å, 6 Li at 2.75–3.05 Å
Li ×2; neighbours 8 Li at 2.75–3.15 Å, 4 Al at 2.78–2.88 Å
Li ×2; neighbours 5 Al at 2.71–3.01 Å, 7 Li at 2.72–3.10 Å
Li ×2; neighbours 7 Al at 2.80–2.82 Å, 5 Li at 2.90–3.05 Å
Li ×2; neighbours 7 Li at 2.79–3.10 Å, 5 Al at 2.79–2.92 Å
Li ×2; neighbours 8 Li at 2.72–3.15 Å, 4 Al at 2.75–2.84 Å
Li ×2; neighbours 3 Li at 2.79–2.86 Å, 9 Al at 2.79–2.98 Å
Al ×2; neighbours 7 Li at 2.73–3.01 Å, 5 Al at 2.76–2.92 Å
Al ×2; neighbours 6 Al at 2.74–2.91 Å, 6 Li at 2.75–2.88 Å
Al ×2; neighbours 7 Li at 2.74–2.92 Å, 5 Al at 2.76–2.93 Å
Al ×2; neighbours 5 Al at 2.77–2.93 Å, 7 Li at 2.78–2.84 Å
Al ×2; neighbours 7 Al at 2.77–2.92 Å, 5 Li at 2.80–2.88 Å
Al ×2; neighbours 8 Li at 2.71–2.99 Å, 4 Al at 2.74–2.83 Å
Volume 213.4 Å³ per formula unit, formation energy -0.108 eV/atom